Relaxed crystal structure (computed, ±0.05 eV per atom)

### Gd2CdIn
Space group Fm-3m (No. 225), 16 atoms in the conventional cell
Cell: a = 7.487 Å
Gd ×8 at 0.2500 0.7500 0.2500; neighbours 4 In at 3.24 Å, 4 Cd at 3.24 Å, 6 Gd at 3.74 Å
Cd ×4 at 0.0000 0.0000 0.0000; neighbours 8 Gd at 3.24 Å
In ×4 at 0.5000 0.0000 0.0000; neighbours 8 Gd at 3.24 Å
Volume 104.9 Å³ per formula unit, formation energy -2.00 eV per formula unit
Same arrangement of atoms: Tm2PtZn, LiTm2Au, Ac2ZnIn, Gd2ZnAl

Relaxed crystal structures (±5 kJ/mol per atom)

### Sr10Fe10O27
Space group Pmm2 (No. 25), 47 atoms in the conventional cell
Cell: a = 3.775 Å, b = 7.768 Å, c = 19.350 Å
Sr ×2 at 0.0000 0.2643 0.0962
Sr ×2 at 0.0000 0.2501 0.3003
Sr ×2 at 0.0000 0.2427 0.5040
Sr ×2 at 0.0000 0.2548 0.6992
Sr ×2 at 0.0000 0.2651 0.8996
Fe ×1 at 0.5000 0.0000 0.0060
Fe ×1 at 0.5000 0.0000 0.1996
Fe ×1 at 0.5000 0.0000 0.4012
Fe ×1 at 0.5000 0.0000 0.6005
Fe ×1 at 0.5000 0.0000 0.7963
Fe ×1 at 0.5000 0.5000 0.9981
Fe ×1 at 0.5000 0.5000 0.1998
Fe ×1 at 0.5000 0.5000 0.4006
Fe ×1 at 0.5000 0.5000 0.6000
Fe ×1 at 0.5000 0.5000 0.7998
O ×2 at 0.5000 0.2404 0.9945
O ×2 at 0.5000 0.2338 0.1987
O ×2 at 0.5000 0.2656 0.3994
O ×2 at 0.5000 0.2533 0.6009
O ×2 at 0.5000 0.2367 0.8055
O ×1 at 0.5000 0.0000 0.1044
O ×1 at 0.5000 0.0000 0.2925
O ×1 at 0.5000 0.0000 0.5013
O ×1 at 0.5000 0.0000 0.7008
O ×1 at 0.5000 0.5000 0.0978
O ×1 at 0.5000 0.5000 0.3060
O ×1 at 0.5000 0.5000 0.4939
O ×1 at 0.5000 0.5000 0.7032
O ×1 at 0.5000 0.5000 0.8980
O ×1 at 0.0000 0.0000 0.9863
O ×1 at 0.0000 0.0000 0.3960
O ×1 at 0.0000 0.0000 0.6016
O ×1 at 0.0000 0.0000 0.8202
O ×1 at 0.0000 0.5000 0.9992
O ×1 at 0.0000 0.5000 0.2022
O ×1 at 0.0000 0.5000 0.5986
O ×1 at 0.0000 0.5000 0.7996
Volume 567.4 Å³ per formula unit, formation energy -10615 kJ/mol

### InN3F6
Space group P1 (No. 1), 10 atoms in the conventional cell
Cell: a = 5.709 Å, b = 5.713 Å, c = 5.725 Å, α = 77.42 °, β = 76.85 °, γ = 76.50 °
In ×1 at 0.9478 0.9465 0.9498
N ×1 at 0.1781 0.1792 0.1786
N ×1 at 0.7370 0.7372 0.7367
N ×1 at 0.4834 0.4841 0.4809
F ×1 at 0.9047 0.2423 0.7142
F ×1 at 0.2590 0.6080 0.4304
F ×1 at 0.7094 0.9034 0.2452
F ×1 at 0.4304 0.2620 0.6008
F ×1 at 0.6039 0.4301 0.2571
F ×1 at 0.2463 0.7073 0.9063
Volume 174.1 Å³ per formula unit, formation energy 0 kJ/mol

### ThZr2U2O10
Space group R3m (No. 160), 45 atoms in the conventional cell
Cell: a = 3.785 Å, c = 45.679 Å
Th ×3 at 0.3333 0.6667 0.6708
Zr ×3 at 0.6667 0.3333 0.7375
Zr ×3 at 0.0000 0.0000 0.7971
U ×3 at 0.3333 0.6667 0.8622
U ×3 at 0.6667 0.3333 0.9323
O ×3 at 0.0000 0.0000 0.9499
O ×3 at 0.3333 0.6667 0.8111
O ×3 at 0.6667 0.3333 0.8799
O ×3 at 0.6667 0.3333 0.6898
O ×3 at 0.0000 0.0000 0.7514
O ×3 at 0.6667 0.3333 0.9853
O ×3 at 0.0000 0.0000 0.8445
O ×3 at 0.3333 0.6667 0.9146
O ×3 at 0.3333 0.6667 0.7235
O ×3 at 0.6667 0.3333 0.7832
Volume 188.9 Å³ per formula unit, formation energy -5521 kJ/mol

### Li7V3P8O29
Space group P1 (No. 1), 94 atoms in the conventional cell
Cell: a = 9.652 Å, b = 9.659 Å, c = 13.666 Å, α = 90.05 °, β = 90.03 °, γ = 119.96 °
Li: neighbours 4 O at 1.81–2.31 Å
V: neighbours 6 O at 1.81–2.05 Å
P: neighbours 4 O at 1.47–1.61 Å
O: neighbours 1 to 2 P at 1.47–1.61 Å, 0 to 2 Li at 1.81–2.31 Å, 0 to 1 V at 1.81–2.05 Å
Volume 551.9 Å³ per formula unit, formation energy -11682 kJ/mol

### IrF3
Space group R-3c (No. 167), 24 atoms in the conventional cell
Cell: a = 4.926 Å, c = 13.638 Å
Ir ×6 at 0.3333 0.6667 0.6667
F ×18 at 0.3359 0.0025 0.5833
Volume 47.8 Å³ per formula unit, formation energy -544 kJ/mol

### MgMoAsO5
Space group P2_1 (No. 4), 32 atoms in the conventional cell
Cell: a = 5.695 Å, b = 8.546 Å, c = 8.388 Å, β = 90.30 °
Mg ×2 at 0.8693 0.3151 0.8489
Mg ×2 at 0.6282 0.1714 0.3484
Mo ×2 at 0.0363 0.0004 0.7506
Mo ×2 at 0.5345 0.5053 0.2564
As ×2 at 0.2470 0.1926 0.0820
As ×2 at 0.2431 0.3145 0.5685
O ×2 at 0.2533 0.1544 0.8821
O ×2 at 0.2433 0.3833 0.3779
O ×2 at 0.2257 0.0309 0.1892
O ×2 at 0.2718 0.4619 0.6945
O ×2 at 0.5005 0.2793 0.1358
O ×2 at 0.0002 0.2156 0.6217
O ×2 at 0.0099 0.3130 0.0811
O ×2 at 0.4651 0.1820 0.5654
O ×2 at 0.7501 0.1030 0.8531
O ×2 at 0.7536 0.3771 0.3875
Volume 102.1 Å³ per formula unit, formation energy -1459 kJ/mol

### Eu3Pt7B2
Space group R-3m (No. 166), 36 atoms in the conventional cell
Cell: a = 5.522 Å, c = 22.869 Å
Eu ×6 at 0.0000 0.0000 0.1436
Eu ×3 at 0.6667 0.3333 0.3333
B ×6 at 0.0000 0.0000 0.3313
Pt ×18 at 0.0025 0.5013 0.0656
Pt ×3 at 0.3333 0.6667 0.1667
Volume 201.3 Å³ per formula unit, formation energy -895 kJ/mol

### AgFeP2O7
Space group P2_1/c (No. 14), 44 atoms in the conventional cell
Cell: a = 7.320 Å, b = 7.946 Å, c = 9.561 Å, β = 111.91 °
Fe ×4 at 0.7404 0.9924 0.7487
Ag ×4 at 0.2955 0.0265 0.8103
P ×4 at 0.6748 0.2912 0.9537
P ×4 at 0.0761 0.2472 0.9576
O ×4 at 0.5351 0.4158 0.8482
O ×4 at 0.6889 0.3008 0.1153
O ×4 at 0.8813 0.3467 0.9457
O ×4 at 0.6402 0.1101 0.8968
O ×4 at 0.0109 0.0885 0.8618
O ×4 at 0.1907 0.2107 0.1221
O ×4 at 0.1849 0.3675 0.8959
Volume 129.0 Å³ per formula unit, formation energy -2214 kJ/mol